X3Cu3Sb4 in I-43d (No. 220): X = La, Ce, Pr, Nd, Gd and Er (calculated, ±5 kJ/mol per atom)

- La3Cu3Sb4: a 9.793 Å, formation energy from the elements -942 kJ/mol
- Ce3Cu3Sb4: a 9.711 Å, formation energy from the elements -921 kJ/mol
- Pr3Cu3Sb4: a 9.665 Å, formation energy from the elements -928 kJ/mol
- Nd3Cu3Sb4: a 9.629 Å, formation energy from the elements -920 kJ/mol
- Gd3Cu3Sb4: a 9.528 Å, formation energy from the elements -863 kJ/mol
- Er3Cu3Sb4: a 9.433 Å, formation energy from the elements -831 kJ/mol


J3Eu in I4/mmm (No. 139): J = La, Ce, Pr, Tb and Ho (±1.2 kcal/mol per atom)

compound  a (Å)  c (Å)   volume per formula unit (Å³)  shortest distance from J (Å)  formation energy from the elements (kcal/mol)
La3Eu     5.350  10.744  153.8                         3.78                          6
Ce3Eu     5.211  10.488  142.4                         3.68                          11
Pr3Eu     5.197  10.452  141.1                         3.67                          9
Tb3Eu     5.095  10.196  132.3                         3.60                          12
Ho3Eu     5.056  10.099  129.1                         3.57                          13


J3Ge5 in Fdd2 (No. 43): J = La, Ce, Pr, Nd, Sm, Tb, Dy and Ho (±5 kJ/mol per atom)

- La3Ge5: a 6.028 Å, b 18.053 Å, c 14.267 Å, volume per formula unit 194.1 Å³, formation energy -656 kJ/mol
- Ce3Ge5: a 5.904 Å, b 17.683 Å, c 14.028 Å, volume per formula unit 183.1 Å³, formation energy -649 kJ/mol
- Pr3Ge5: a 5.907 Å, b 17.686 Å, c 14.048 Å, volume per formula unit 183.4 Å³, formation energy -661 kJ/mol
- Nd3Ge5: a 5.872 Å, b 17.584 Å, c 13.980 Å, volume per formula unit 180.4 Å³, formation energy -657 kJ/mol
- Sm3Ge5: a 5.816 Å, b 17.415 Å, c 13.871 Å, volume per formula unit 175.6 Å³, formation energy -641 kJ/mol
- Tb3Ge5: a 5.728 Å, b 17.178 Å, c 13.695 Å, volume per formula unit 168.5 Å³, formation energy -622 kJ/mol
- Dy3Ge5: a 5.712 Å, b 17.129 Å, c 13.666 Å, volume per formula unit 167.1 Å³, formation energy -613 kJ/mol
- Ho3Ge5: a 5.691 Å, b 17.079 Å, c 13.614 Å, volume per formula unit 165.4 Å³, formation energy -609 kJ/mol


Ce3QSb5 in P6_3/mcm (No. 193): Q = Ti, Zr and Hf

| compound | a (Å) | c (Å) | volume per formula unit (Å³) | Q–Sb distance (Å) | formation energy from the elements (kJ/mol) |
| --- | --- | --- | --- | --- | --- |
| Ce3TiSb5 | 9.339 | 6.173 | 233.1 | 2.84 | -983 |
| Ce3ZrSb5 | 9.412 | 6.259 | 240.1 | 2.94 | -1036 |
| Ce3HfSb5 | 9.409 | 6.247 | 239.5 | 2.92 | -1013 |


J3Ir4Ge13 in Pm-3n (No. 223): J = Ce, Pr, Tb, Dy, Tm and Yb (±0.05 eV/atom)

compound: Ce3Ir4Ge13, Pr3Ir4Ge13, Tb3Ir4Ge13, Dy3Ir4Ge13, Tm3Ir4Ge13, Yb3Ir4Ge13
a (Å): 9.026, 9.016, 8.928, 8.917, 8.886, 8.939
volume per formula unit (Å³): 367.7, 366.4, 355.9, 354.5, 350.8, 357.1
energy of formation (eV/atom): -0.570, -0.560, -0.552, -0.553, -0.531, -0.466


A3MnBi5 in P6_3/mcm (No. 193): A = La, Ce, Pr and Nd

| compound | a (Å) | c (Å) | A–Bi distance (Å) | energy of formation (eV/atom) |
| --- | --- | --- | --- | --- |
| La3MnBi5 | 9.713 | 6.455 | 3.26 | −0.850 |
| Ce3MnBi5 | 9.600 | 6.407 | 3.24 | −0.827 |
| Pr3MnBi5 | 9.558 | 6.393 | 3.22 | −0.824 |
| Nd3MnBi5 | 9.523 | 6.377 | 3.21 | −0.811 |